# Relaxed crystal structures (calculated, ±0.03 eV per atom)

### RhMoN5ClO4
Space group P1 (No. 1), 48 atoms in the conventional cell
Cell: a = 5.541 Å, b = 11.288 Å, c = 13.230 Å, α = 75.39 °, β = 82.96 °, γ = 82.42 °
Mo ×1 at 0.7136 0.5733 0.4440; neighbours 1 N at 1.75 Å, 3 O at 1.77–1.86 Å
Mo ×1 at 0.9767 0.0053 0.8998; neighbours 5 O at 1.67–2.58 Å, 1 N at 1.92 Å, 1 Cl at 3.04 Å
Mo ×1 at 0.2288 0.4735 0.6336; neighbours 2 N at 1.73–2.24 Å, 4 O at 1.75–2.21 Å
Mo ×1 at 0.1855 0.9928 0.0974; neighbours 4 O at 1.67–2.19 Å, 1 N at 1.91 Å, 1 Cl at 3.05 Å
Rh ×1 at 0.1550 0.4794 0.2773; neighbours 3 N at 1.60–2.04 Å, 1 O at 2.26 Å
Rh ×1 at 0.3767 0.1219 0.6587; neighbours 4 N at 1.67–2.16 Å, 1 O at 2.17 Å
Rh ×1 at 0.6489 0.5566 0.7886; neighbours 4 N at 1.93–2.10 Å, 2 Cl at 2.30–2.98 Å
Rh ×1 at 0.6918 0.9124 0.3155; neighbours 3 N at 1.59–2.12 Å, 1 O at 2.02 Å
N ×1 at 0.2698 0.5776 0.1796; neighbours 1 Rh at 1.60 Å
N ×1 at 0.1312 0.0067 0.7613; neighbours 1 Cl at 1.71 Å, 1 Mo at 1.92 Å, 1 Rh at 2.12 Å
N ×1 at 0.9408 0.4473 0.7700; neighbours 1 Cl at 1.63 Å, 1 Rh at 1.93 Å, 1 Mo at 2.24 Å
N ×1 at 0.5465 0.0066 0.3782; neighbours 1 Rh at 1.59 Å
N ×1 at 0.4519 0.4978 0.7046; neighbours 1 Mo at 1.73 Å, 1 Rh at 1.93 Å
N ×1 at 0.9945 0.9930 0.2277; neighbours 1 Cl at 1.72 Å, 1 Mo at 1.91 Å, 1 Rh at 2.09 Å
N ×1 at 0.8193 0.5163 0.3332; neighbours 1 Mo at 1.75 Å, 1 Rh at 1.95 Å
N ×1 at 0.4085 0.0236 0.5810; neighbours 1 Rh at 1.67 Å
N ×1 at 0.3988 0.3302 0.3276; neighbours 2 O at 1.20–1.28 Å, 1 Rh at 2.04 Å
N ×1 at 0.5054 0.1385 0.8005; neighbours 2 O at 1.22–1.27 Å, 1 Rh at 2.15 Å
N ×1 at 0.8153 0.6730 0.6688; neighbours 2 O at 1.21–1.27 Å, 1 Rh at 2.00 Å
N ×1 at 0.6300 0.8332 0.1927; neighbours 2 O at 1.21–1.27 Å, 1 Rh at 2.12 Å
N ×1 at 0.7582 0.3099 0.1163; neighbours 1 N at 1.10 Å
N ×1 at 0.8544 0.2529 0.5388; neighbours 1 N at 1.10 Å
N ×1 at 0.8164 0.6272 0.8918; neighbours 1 N at 1.10 Å, 1 Rh at 2.10 Å
N ×1 at 0.1918 0.7925 0.4193; neighbours 1 N at 1.10 Å
N ×1 at 0.8922 0.6595 0.9516; neighbours 1 N at 1.10 Å
N ×1 at 0.1416 0.8536 0.4730; neighbours 1 N at 1.10 Å
N ×1 at 0.8593 0.3901 0.1065; neighbours 1 N at 1.10 Å
N ×1 at 0.6847 0.2106 0.5691; neighbours 1 N at 1.10 Å, 1 Rh at 2.16 Å
Cl ×1 at 0.9730 0.3274 0.8686; neighbours 1 N at 1.63 Å, 1 Rh at 2.98 Å
Cl ×1 at 0.0675 0.0985 0.2902; neighbours 1 N at 1.72 Å, 1 Mo at 3.05 Å
Cl ×1 at 0.3898 0.4778 0.9325; neighbours 1 Rh at 2.30 Å
Cl ×1 at 0.9927 0.9240 0.6969; neighbours 1 N at 1.71 Å, 1 Mo at 3.04 Å
O ×1 at 0.2073 0.2865 0.3793; neighbours 1 N at 1.28 Å, 1 Rh at 2.26 Å
O ×1 at 0.7282 0.1503 0.8043; neighbours 1 N at 1.27 Å, 1 Mo at 2.23 Å
O ×1 at 0.6988 0.7690 0.6316; neighbours 1 N at 1.21 Å
O ×1 at 0.8135 0.7723 0.1673; neighbours 1 N at 1.21 Å
O ×1 at 0.0430 0.6570 0.6421; neighbours 1 N at 1.27 Å, 1 Mo at 2.21 Å
O ×1 at 0.4318 0.8277 0.1558; neighbours 1 N at 1.27 Å, 1 Mo at 2.19 Å
O ×1 at 0.5992 0.2762 0.3350; neighbours 1 N at 1.20 Å
O ×1 at 0.3795 0.1028 0.8827; neighbours 1 N at 1.22 Å, 1 Mo at 2.58 Å
O ×1 at 0.7089 0.7382 0.4045; neighbours 1 Mo at 1.80 Å, 1 Rh at 2.02 Å
O ×1 at 0.7504 0.9158 0.9190; neighbours 1 Mo at 1.67 Å
O ×1 at 0.2450 0.3135 0.6521; neighbours 1 Mo at 1.75 Å, 1 Rh at 2.17 Å
O ×1 at 0.4134 0.0778 0.0936; neighbours 1 Mo at 1.67 Å
O ×1 at 0.9159 0.5092 0.5421; neighbours 2 Mo at 1.77–2.17 Å
O ×1 at 0.9623 0.0981 0.0054; neighbours 2 Mo at 1.92–1.94 Å
O ×1 at 0.4029 0.5248 0.4927; neighbours 2 Mo at 1.86–1.98 Å
O ×1 at 0.1891 0.8976 0.9975; neighbours 2 Mo at 1.90–1.93 Å
Volume 197.6 Å³ per formula unit, formation energy −1.09 eV per formula unit

### MoP2NCl12
Space group P2_1/c (No. 14), 64 atoms in the conventional cell
Cell: a = 8.119 Å, b = 20.569 Å, c = 9.926 Å, β = 101.22 °
Mo ×4 at 0.6558 0.8958 0.6943; neighbours 6 Cl at 2.29–2.35 Å
P ×4 at 0.8153 0.3276 0.3734; neighbours 1 N at 1.55 Å, 3 Cl at 1.95–1.97 Å
P ×4 at 0.9363 0.9000 0.2351; neighbours 1 N at 1.56 Å, 3 Cl at 1.94–1.97 Å
N ×4 at 0.0508 0.6192 0.6324; neighbours 2 P at 1.55 Å
Cl ×4 at 0.1940 0.3264 0.2146; neighbours 1 P at 1.97 Å
Cl ×4 at 0.0865 0.7404 0.0927; neighbours 1 P at 1.96 Å
Cl ×4 at 0.2233 0.0335 0.8451; neighbours 1 P at 1.94 Å
Cl ×4 at 0.6339 0.7953 0.5796; neighbours 1 Mo at 2.35 Å
Cl ×4 at 0.3651 0.8959 0.6751; neighbours 1 Mo at 2.33 Å
Cl ×4 at 0.3129 0.3382 0.6015; neighbours 1 Mo at 2.32 Å
Cl ×4 at 0.0651 0.5657 0.9078; neighbours 1 P at 1.96 Å
Cl ×4 at 0.0516 0.1040 0.2763; neighbours 1 Mo at 2.34 Å
Cl ×4 at 0.3556 0.6803 0.7965; neighbours 1 P at 1.97 Å
Cl ×4 at 0.3381 0.0049 0.1932; neighbours 1 Mo at 2.32 Å
Cl ×4 at 0.6396 0.9446 0.4851; neighbours 1 Mo at 2.29 Å
Cl ×4 at 0.3035 0.6532 0.4784; neighbours 1 P at 1.95 Å
Volume 406.5 Å³ per formula unit, formation energy −13.13 eV per formula unit

### MoN2S3Cl8
Space group P2_1/c (No. 14), 56 atoms in the conventional cell
Cell: a = 6.990 Å, b = 16.199 Å, c = 12.446 Å, β = 113.65 °
Mo ×4 at 0.9327 0.8221 0.7878; neighbours 1 N at 1.76 Å, 5 Cl at 2.33–2.48 Å
S ×4 at 0.1348 0.3474 0.4641; neighbours 1 N at 1.59 Å, 1 Cl at 2.04 Å
S ×4 at 0.5412 0.1278 0.7793; neighbours 1 N at 1.54 Å, 1 Cl at 2.00 Å
S ×4 at 0.6516 0.4622 0.7974; neighbours 1 N at 1.54 Å, 1 Cl at 2.01 Å
N ×4 at 0.1257 0.1659 0.0882; neighbours 1 S at 1.59 Å, 1 Mo at 1.76 Å
N ×4 at 0.4590 0.0390 0.7733; neighbours 2 S at 1.54 Å
Cl ×4 at 0.9519 0.1878 0.3761; neighbours 1 Mo at 2.48 Å
Cl ×4 at 0.8718 0.9622 0.7342; neighbours 1 Mo at 2.36 Å
Cl ×4 at 0.9784 0.6796 0.8079; neighbours 1 Mo at 2.33 Å
Cl ×4 at 0.5189 0.8302 0.3818; neighbours 1 S at 2.00 Å
Cl ×4 at 0.2682 0.9835 0.5313; neighbours 1 S at 2.01 Å
Cl ×4 at 0.2853 0.6509 0.4066; neighbours 1 Mo at 2.35 Å
Cl ×4 at 0.7517 0.9652 0.0186; neighbours 1 S at 2.04 Å
Cl ×4 at 0.5848 0.7987 0.6508; neighbours 1 Mo at 2.37 Å
Volume 322.7 Å³ per formula unit, formation energy −4.51 eV per formula unit

### NaMo6Cl13
Space group P-1 (No. 2), 40 atoms in the conventional cell
Cell: a = 8.815 Å, b = 8.940 Å, c = 13.791 Å, α = 96.15 °, β = 101.68 °, γ = 115.49 °
Na ×2 at 0.5047 0.7595 0.7274; neighbours 6 Cl at 2.64–3.23 Å
Mo ×2 at 0.9451 0.0071 0.6217; neighbours 5 Cl at 2.44–2.56 Å, 4 Mo at 2.59–2.61 Å
Mo ×2 at 0.2083 0.0079 0.5637; neighbours 5 Cl at 2.41–2.47 Å, 4 Mo at 2.59 Å
Mo ×2 at 0.1053 0.2333 0.5257; neighbours 5 Cl at 2.42–2.47 Å, 4 Mo at 2.59–2.61 Å
Mo ×2 at 0.1356 0.4564 0.1018; neighbours 5 Cl at 2.43–2.47 Å, 4 Mo at 2.59–2.61 Å
Mo ×2 at 0.1945 0.6224 0.9586; neighbours 5 Cl at 2.43–2.48 Å, 4 Mo at 2.60 Å
Mo ×2 at 0.0435 0.6941 0.0866; neighbours 5 Cl at 2.46–2.55 Å, 4 Mo at 2.59–2.61 Å
Cl ×2 at 0.1512 0.7846 0.4233; neighbours 3 Mo at 2.43–2.45 Å
Cl ×2 at 0.7542 0.7658 0.2995; neighbours 3 Mo at 2.46 Å
Cl ×2 at 0.3492 0.2242 0.4699; neighbours 3 Mo at 2.46 Å, 1 Na at 3.23 Å
Cl ×2 at 0.9555 0.2066 0.3480; neighbours 3 Mo at 2.46 Å
Cl ×2 at 0.3522 0.7571 0.1358; neighbours 3 Mo at 2.43–2.46 Å
Cl ×2 at 0.9807 0.5240 0.2159; neighbours 3 Mo at 2.44–2.47 Å
Cl ×2 at 0.2702 0.3880 0.9745; neighbours 3 Mo at 2.46 Å
Cl ×2 at 0.9040 0.1582 0.0535; neighbours 3 Mo at 2.46 Å
Cl ×2 at 0.4809 0.0112 0.6423; neighbours 1 Mo at 2.41 Å, 1 Na at 2.71 Å
Cl ×2 at 0.2412 0.5400 0.5651; neighbours 1 Mo at 2.42 Å, 1 Na at 2.70 Å
Cl ×2 at 0.3180 0.4205 0.2454; neighbours 1 Mo at 2.43 Å, 1 Na at 2.69 Å
Cl ×2 at 0.4559 0.7915 0.9094; neighbours 1 Mo at 2.43 Å, 1 Na at 2.64 Å
Cl ×2 at 0.1166 0.9686 0.2056; neighbours 2 Mo at 2.55 Å, 1 Na at 3.03 Å
Volume 468.7 Å³ per formula unit, formation energy −23.67 eV per formula unit

### Na3MoCl6
Space group P-31c (No. 163), 20 atoms in the conventional cell
Cell: a = 6.798 Å, c = 12.153 Å
Na ×4 at 0.6667 0.3333 0.0401; neighbours 6 Cl at 2.72–2.87 Å
Na ×2 at 0.0000 0.0000 0.2500; neighbours 6 Cl at 2.77 Å
Mo ×2 at 0.3333 0.6667 0.2500; neighbours 6 Cl at 2.45 Å
Cl ×12 at 0.3205 0.9508 0.1309; neighbours 1 Mo at 2.45 Å, 3 Na at 2.72–2.87 Å
Volume 243.2 Å³ per formula unit, formation energy −17.06 eV per formula unit

### Nd5MoTe7Cl3O23
Space group C2 (No. 5), 156 atoms in the conventional cell
Cell: a = 7.610 Å, b = 18.094 Å, c = 18.078 Å, β = 96.98 °
Nd ×4 at 0.1310 0.6103 0.6377; neighbours 7 O at 2.35–2.52 Å, 2 Cl at 3.00–3.76 Å
Nd ×4 at 0.6317 0.8894 0.6379; neighbours 7 O at 2.35–2.53 Å, 2 Cl at 3.00–3.74 Å
Nd ×2 at 0.5000 0.7421 0.0000; neighbours 8 O at 2.33–2.63 Å, 1 Cl at 3.75 Å
Nd ×2 at 0.0000 0.7565 0.0000; neighbours 8 O at 2.35–2.62 Å
Nd ×4 at 0.4372 0.7421 0.7618; neighbours 11 O at 2.37–3.13 Å
Nd ×4 at 0.9384 0.7560 0.7621; neighbours 11 O at 2.37–3.24 Å
Te ×4 at 0.6291 0.6690 0.6099; neighbours 3 O at 1.86–1.89 Å
Te ×4 at 0.1280 0.8313 0.6109; neighbours 3 O at 1.86–1.89 Å
Te ×4 at 0.2443 0.6056 0.8595; neighbours 4 O at 1.86–2.15 Å
Te ×4 at 0.7411 0.8939 0.8589; neighbours 4 O at 1.85–2.13 Å
Te ×4 at 0.7828 0.6201 0.8861; neighbours 3 O at 1.86–1.94 Å
Te ×4 at 0.2843 0.8798 0.8849; neighbours 3 O at 1.86–1.94 Å
Te ×4 at 0.4984 0.5004 0.7387; neighbours 3 O at 1.87–1.89 Å
Mo ×4 at 0.2639 0.9994 0.5229; neighbours 4 O at 1.73–1.84 Å
Cl ×4 at 0.4384 0.9987 0.7840; neighbours 2 Nd at 3.74–3.76 Å
Cl ×2 at 0.0000 0.6963 0.5000; neighbours 2 Nd at 3.00 Å
Cl ×2 at 0.5000 0.8036 0.5000; neighbours 2 Nd at 3.00 Å
Cl ×2 at 0.5000 0.9975 0.0000
Cl ×2 at 0.5000 0.5349 0.0000; neighbours 1 Nd at 3.75 Å
O ×4 at 0.4857 0.9995 0.5765; neighbours 1 Mo at 1.84 Å, 2 Nd at 2.48 Å
O ×4 at 0.7467 0.6804 0.9663; neighbours 1 Te at 1.86 Å, 2 Nd at 2.33–2.39 Å
O ×4 at 0.2451 0.8230 0.9673; neighbours 1 Te at 1.86 Å, 2 Nd at 2.35–2.44 Å
O ×4 at 0.7114 0.6878 0.8096; neighbours 1 Te at 1.88 Å, 2 Nd at 2.37 Å
O ×4 at 0.2106 0.8121 0.8091; neighbours 1 Te at 1.87 Å, 2 Nd at 2.37 Å
O ×4 at 0.8406 0.6363 0.6616; neighbours 1 Te at 1.86 Å, 2 Nd at 2.35–2.87 Å
O ×4 at 0.3423 0.8617 0.6621; neighbours 1 Te at 1.86 Å, 2 Nd at 2.35–2.85 Å
O ×4 at 0.4662 0.5755 0.8085; neighbours 2 Te at 1.89–2.09 Å, 1 Nd at 3.13 Å
O ×4 at 0.9650 0.9280 0.8110; neighbours 2 Te at 1.89–2.10 Å, 1 Nd at 3.24 Å
O ×4 at 0.6547 0.7588 0.6631; neighbours 1 Te at 1.89 Å, 3 Nd at 2.41–2.63 Å
O ×4 at 0.1504 0.7408 0.6631; neighbours 1 Te at 1.89 Å, 3 Nd at 2.41–2.65 Å
O ×4 at 0.4556 0.6392 0.6697; neighbours 1 Te at 1.88 Å, 2 Nd at 2.51 Å
O ×4 at 0.9572 0.8618 0.6718; neighbours 1 Te at 1.88 Å, 2 Nd at 2.53 Å
O ×4 at 0.3856 0.6871 0.8867; neighbours 1 Te at 1.86 Å, 2 Nd at 2.35–2.54 Å
O ×4 at 0.8890 0.8149 0.8877; neighbours 1 Te at 1.85 Å, 2 Nd at 2.35–2.58 Å
O ×4 at 0.2219 0.9188 0.4691; neighbours 1 Mo at 1.76 Å, 1 Nd at 2.41 Å
O ×4 at 0.7222 0.5804 0.4696; neighbours 1 Mo at 1.76 Å, 1 Nd at 2.41 Å
O ×4 at 0.0178 0.6633 0.8905; neighbours 2 Te at 1.94–2.15 Å, 2 Nd at 2.62–2.87 Å
O ×4 at 0.5177 0.8355 0.8896; neighbours 2 Te at 1.94–2.13 Å, 2 Nd at 2.63–2.87 Å
O ×4 at 0.1141 0.9990 0.5874; neighbours 1 Mo at 1.73 Å
O ×4 at 0.1698 0.6521 0.7670; neighbours 1 Te at 1.90 Å, 3 Nd at 2.44–2.62 Å
O ×4 at 0.6712 0.8475 0.7669; neighbours 1 Te at 1.88 Å, 3 Nd at 2.44–2.63 Å
O ×4 at 0.2672 0.5001 0.6904; neighbours 1 Te at 1.87 Å, 2 Nd at 2.39 Å
Volume 617.7 Å³ per formula unit, formation energy −85.85 eV per formula unit

### MoCl4O
Space group P-1 (No. 2), 12 atoms in the conventional cell
Cell: a = 6.108 Å, b = 6.741 Å, c = 7.272 Å, α = 104.22 °, β = 107.93 °, γ = 90.17 °
Mo ×2 at 0.9190 0.7334 0.7741; neighbours 1 O at 1.65 Å, 5 Cl at 2.26–2.86 Å
Cl ×2 at 0.8095 0.1477 0.8949; neighbours 2 Mo at 2.40–2.86 Å
Cl ×2 at 0.6637 0.6808 0.9318; neighbours 1 Mo at 2.27 Å
Cl ×2 at 0.8261 0.1042 0.3227; neighbours 1 Mo at 2.27 Å
Cl ×2 at 0.6296 0.7360 0.4930; neighbours 1 Mo at 2.26 Å
O ×2 at 0.0021 0.5028 0.2803; neighbours 1 Mo at 1.65 Å
Volume 137.6 Å³ per formula unit, formation energy −6.75 eV per formula unit

### MoCl2O3
Space group P2_1/c (No. 14), 48 atoms in the conventional cell
Cell: a = 8.739 Å, b = 6.905 Å, c = 15.541 Å, β = 90.03 °
Mo ×4 at 0.2281 0.7047 0.2948; neighbours 4 O at 1.67–2.27 Å, 2 Cl at 2.28–2.36 Å
Mo ×4 at 0.2303 0.7023 0.0441; neighbours 4 O at 1.67–2.27 Å, 2 Cl at 2.28–2.36 Å
Cl ×4 at 0.9723 0.7437 0.3178; neighbours 1 Mo at 2.28 Å
Cl ×4 at 0.4803 0.6815 0.8156; neighbours 1 Mo at 2.36 Å
Cl ×4 at 0.9760 0.7541 0.0672; neighbours 1 Mo at 2.28 Å
Cl ×4 at 0.4860 0.7039 0.5702; neighbours 1 Mo at 2.36 Å
O ×4 at 0.2617 0.0264 0.3174; neighbours 1 Mo at 2.27 Å
O ×4 at 0.2764 0.0179 0.0751; neighbours 1 Mo at 2.27 Å
O ×4 at 0.2579 0.4679 0.3092; neighbours 1 Mo at 1.67 Å
O ×4 at 0.2544 0.4629 0.0537; neighbours 1 Mo at 1.67 Å
O ×4 at 0.2289 0.7372 0.1839; neighbours 2 Mo at 1.74–2.19 Å
O ×4 at 0.2313 0.7472 0.9341; neighbours 2 Mo at 1.74–2.19 Å
Volume 117.2 Å³ per formula unit, formation energy −4.96 eV per formula unit